## Crystal structure (computed, from a machine-learned potential, ±0.03 eV per atom)

BaTiSi3O9
Space group P-6c2 (No. 188), 28 atoms in the conventional cell
Cell: a = 6.616 Å, c = 9.748 Å
Ba ×2 at 0.3333 0.6667 0.0000; neighbours 12 O at 2.75–3.42 Å
Ti ×2 at 0.0000 0.0000 0.0000; neighbours 6 O at 1.94 Å
Si ×6 at 0.8858 0.2630 0.7500; neighbours 4 O at 1.60–1.64 Å
O ×12 at 0.7534 0.9892 0.1128; neighbours 1 Si at 1.60 Å, 1 Ti at 1.94 Å, 1 Ba at 2.75 Å
O ×6 at 0.9217 0.5273 0.7500; neighbours 2 Si at 1.63 Å, 2 Ba at 3.42 Å
Volume 184.7 Å³ per formula unit, formation energy -46.27 eV per formula unit
Same arrangement of atoms: BaTiGe3O9, RbNbGe3O9, BaSnGe3O9, KBe3ZnF9